Relaxed crystal structures (calculated, from a machine-learned potential, ±5 kJ/mol per atom)

Sc2FeRu2Rh3B2
Space group Pbam (No. 55), 20 atoms in the conventional cell
Cell: a = 9.224 Å, b = 9.309 Å, c = 3.003 Å
Sc ×4 at 0.8241 0.3230 0.5000; neighbours 3 B at 2.59–2.91 Å, 6 Rh at 2.76–2.92 Å, 4 Ru at 2.81–2.90 Å, 2 Sc at 3.00 Å, 2 Fe at 3.41 Å
Fe ×2 at 0.0000 0.0000 0.5000; neighbours 4 Ru at 2.58 Å, 4 Rh at 2.58 Å, 2 Fe at 3.00 Å, 4 Sc at 3.41 Å
B ×4 at 0.3788 0.8696 0.5000; neighbours 2 Ru at 2.14 Å, 4 Rh at 2.19–2.23 Å, 3 Sc at 2.59–2.91 Å
Ru ×4 at 0.9310 0.7859 0.0000; neighbours 2 B at 2.14 Å, 2 Fe at 2.58 Å, 4 Rh at 2.74–2.97 Å, 4 Sc at 2.81–2.90 Å, 2 Ru at 3.00 Å
Rh ×4 at 0.2164 0.9303 0.0000; neighbours 2 B at 2.19 Å, 2 Fe at 2.58 Å, 3 Rh at 2.70–3.00 Å, 4 Sc at 2.82–2.92 Å, 3 Ru at 2.82–2.97 Å
Rh ×2 at 0.0000 0.5000 0.0000; neighbours 4 B at 2.23 Å, 4 Rh at 2.70–3.00 Å, 2 Ru at 2.74 Å, 4 Sc at 2.76 Å
Volume 128.9 Å³ per formula unit, formation energy -622 kJ/mol

Ti2FeRu2Rh3B2
Space group Pbam (No. 55), 20 atoms in the conventional cell
Cell: a = 9.028 Å, b = 9.180 Å, c = 2.984 Å
Ti ×4 at 0.8241 0.3212 0.0000; neighbours 3 B at 2.54–2.86 Å, 6 Rh at 2.73–2.90 Å, 4 Ru at 2.74–2.86 Å, 2 Ti at 2.98 Å, 2 Fe at 3.35 Å
Fe ×2 at 0.0000 0.0000 0.0000; neighbours 4 Rh at 2.53 Å, 4 Ru at 2.55 Å, 2 Fe at 2.98 Å, 4 Ti at 3.35 Å
B ×4 at 0.3770 0.8720 0.0000; neighbours 2 Ru at 2.13 Å, 4 Rh at 2.16–2.20 Å, 3 Ti at 2.54–2.86 Å
Ru ×4 at 0.9285 0.7859 0.5000; neighbours 2 B at 2.13 Å, 2 Fe at 2.55 Å, 4 Rh at 2.70–2.91 Å, 4 Ti at 2.74–2.86 Å, 2 Ru at 2.98 Å
Rh ×4 at 0.2147 0.9297 0.5000; neighbours 2 B at 2.16 Å, 2 Fe at 2.53 Å, 3 Rh at 2.66–2.98 Å, 3 Ru at 2.76–2.91 Å, 4 Ti at 2.77–2.90 Å
Rh ×2 at 0.0000 0.5000 0.5000; neighbours 4 B at 2.20 Å, 4 Rh at 2.66–2.98 Å, 2 Ru at 2.70 Å, 4 Ti at 2.73 Å
Volume 123.7 Å³ per formula unit, formation energy -532 kJ/mol

Ti2FeRu4RhB2
Space group P2/m (No. 10), 20 atoms in the conventional cell
Cell: a = 9.078 Å, b = 2.961 Å, c = 9.151 Å, β = 90.16 °
Ti ×2 at 0.8263 0.0000 0.3195; neighbours 3 B at 2.55–2.85 Å, 8 Ru at 2.71–2.88 Å, 2 Rh at 2.94 Å, 2 Ti at 2.96 Å, 2 Fe at 3.33–3.40 Å
Ti ×2 at 0.6750 0.0000 0.8288; neighbours 3 B at 2.61–2.76 Å, 8 Ru at 2.68–2.90 Å, 2 Rh at 2.79 Å, 2 Ti at 2.96 Å, 2 Fe at 3.34–3.40 Å
Fe ×1 at 0.5000 0.0000 0.5000; neighbours 4 Rh at 2.52 Å, 4 Ru at 2.52 Å, 2 Fe at 2.96 Å, 4 Ti at 3.40 Å
Fe ×1 at 0.0000 0.0000 0.0000; neighbours 8 Ru at 2.52 Å, 2 Fe at 2.96 Å, 4 Ti at 3.33 Å
B ×2 at 0.3759 0.0000 0.8738; neighbours 6 Ru at 2.15–2.19 Å, 3 Ti at 2.55–2.76 Å
B ×2 at 0.1216 0.0000 0.3729; neighbours 4 Ru at 2.13–2.18 Å, 2 Rh at 2.16 Å, 3 Ti at 2.61–2.85 Å
Ru ×2 at 0.2112 0.5000 0.9264; neighbours 2 B at 2.16 Å, 2 Fe at 2.52 Å, 6 Ru at 2.70–2.96 Å, 4 Ti at 2.71–2.88 Å
Ru ×2 at 0.4269 0.5000 0.7112; neighbours 2 B at 2.15 Å, 2 Fe at 2.52 Å, 4 Ru at 2.72–2.96 Å, 4 Ti at 2.75–2.90 Å, 2 Rh at 2.89 Å
Ru ×2 at 0.9253 0.5000 0.7884; neighbours 2 B at 2.13 Å, 2 Fe at 2.53 Å, 5 Ru at 2.73–2.96 Å, 4 Ti at 2.74–2.88 Å, 1 Rh at 2.75 Å
Ru ×1 at 0.0000 0.5000 0.5000; neighbours 4 B at 2.18 Å, 2 Rh at 2.69 Å, 4 Ti at 2.72 Å, 4 Ru at 2.73–2.96 Å
Ru ×1 at 0.5000 0.5000 0.0000; neighbours 4 B at 2.19 Å, 4 Ti at 2.68 Å, 6 Ru at 2.70–2.96 Å
Rh ×2 at 0.2869 0.5000 0.4269; neighbours 2 B at 2.16 Å, 2 Fe at 2.52 Å, 4 Ru at 2.69–2.89 Å, 4 Ti at 2.79–2.94 Å, 2 Rh at 2.96 Å
Volume 123.0 Å³ per formula unit, formation energy -486 kJ/mol